Relaxed crystal structures (computed, ±3 kJ/mol per atom)

### Li3SbS4
Space group Pnma (No. 62), 32 atoms in the conventional cell
Cell: a = 7.076 Å, b = 9.085 Å, c = 9.945 Å
Li ×8; neighbours 5 S at 2.53–2.80 Å
Li ×4; neighbours 4 S at 2.53–2.55 Å
Sb ×4; neighbours 4 S at 2.33 Å
S ×4; neighbours 1 Sb at 2.33 Å, 4 Li at 2.53–2.80 Å
S ×8; neighbours 1 Sb at 2.33 Å, 3 Li at 2.53–2.63 Å
S ×4; neighbours 1 Sb at 2.34 Å, 4 Li at 2.58–2.60 Å
Volume 159.8 Å³ per formula unit, formation energy -726 kJ/mol

---

### Li5SbS
Space group P2_1/c (No. 14), 56 atoms in the conventional cell
Cell: a = 8.322 Å, b = 7.959 Å, c = 16.238 Å, β = 95.99 °
Li ×4; neighbours 1 S at 2.35 Å, 2 Sb at 2.76–2.79 Å
Li ×4; neighbours 1 S at 2.36 Å, 3 Sb at 2.88–3.18 Å
Li ×4; neighbours 1 S at 2.33 Å, 3 Sb at 2.85–3.08 Å
Li ×4; neighbours 1 S at 2.42 Å, 2 Sb at 2.68–2.80 Å
Li ×4; neighbours 1 S at 2.35 Å, 2 Sb at 2.76–2.82 Å
Li ×4; neighbours 2 S at 2.26–2.36 Å, 1 Sb at 2.85 Å
Li ×4; neighbours 1 S at 2.40 Å, 2 Sb at 2.79–2.83 Å
Li ×4; neighbours 1 S at 2.37 Å, 2 Sb at 2.83 Å
Li ×4; neighbours 1 S at 2.26 Å, 2 Sb at 2.79–2.81 Å
Li ×4; neighbours 3 S at 2.38–2.72 Å, 1 Sb at 2.93 Å
Sb ×4; neighbours 10 Li at 2.76–3.07 Å
Sb ×4; neighbours 10 Li at 2.68–3.18 Å
S ×4; neighbours 6 Li at 2.26–2.38 Å
S ×4; neighbours 7 Li at 2.35–2.72 Å
Volume 133.7 Å³ per formula unit, formation energy -655 kJ/mol

---

### Li5SbS4
Space group Pbca (No. 61), 80 atoms in the conventional cell
Cell: a = 5.968 Å, b = 17.706 Å, c = 14.915 Å
Li ×8; neighbours 3 S at 2.36–2.52 Å
Li ×8; neighbours 3 S at 2.27–2.48 Å
Li ×8; neighbours 4 S at 2.33–2.64 Å
Li ×8; neighbours 3 S at 2.31–2.56 Å
Li ×8; neighbours 5 S at 2.53–2.68 Å
Sb ×8; neighbours 3 S at 2.43–2.48 Å
S ×8; neighbours 4 Li at 2.43–2.64 Å, 1 Sb at 2.48 Å
S ×8; neighbours 5 Li at 2.42–2.68 Å, 1 Sb at 2.43 Å
S ×8; neighbours 1 Sb at 2.44 Å, 4 Li at 2.48–2.57 Å
S ×8; neighbours 5 Li at 2.27–2.38 Å
Volume 197.0 Å³ per formula unit, formation energy -1099 kJ/mol

---

### Li3SbS4
Space group Cc (No. 9), 32 atoms in the conventional cell
Cell: a = 12.211 Å, b = 7.788 Å, c = 6.810 Å, β = 90.01 °
Li ×4; neighbours 4 S at 2.38–2.48 Å
Li ×4; neighbours 4 S at 2.44–2.54 Å
Li ×4; neighbours 4 S at 2.37–2.54 Å
Sb ×4; neighbours 3 S at 2.37–2.56 Å
S ×4; neighbours 1 S at 2.09 Å, 3 Li at 2.39–2.54 Å
S ×4; neighbours 1 S at 2.09 Å, 2 Li at 2.43–2.48 Å, 1 Sb at 2.56 Å
S ×4; neighbours 1 Sb at 2.37 Å, 3 Li at 2.37–2.44 Å
S ×4; neighbours 4 Li at 2.38–2.54 Å, 1 Sb at 2.39 Å
Volume 161.9 Å³ per formula unit, formation energy -719 kJ/mol